Crystal structure (computed, ±0.03 eV/atom)

### SrMn2BiO6
Space group Cm (No. 8), 20 atoms in the conventional cell
Cell: a = 7.703 Å, b = 7.652 Å, c = 5.460 Å, β = 134.46 °
Sr ×2 at 0.4726 0.5000 0.0061; neighbours 12 O at 2.53–2.99 Å
Mn ×4 at 0.9653 0.2543 0.5024; neighbours 6 O at 1.90–1.98 Å
Bi ×2 at 0.0379 0.5000 0.0613; neighbours 6 O at 2.30–2.54 Å
O ×4 at 0.2003 0.2837 0.4814; neighbours 2 Mn at 1.91–1.98 Å, 1 Bi at 2.35 Å, 2 Sr at 2.63–2.85 Å
O ×4 at 0.1991 0.2618 0.9961; neighbours 2 Mn at 1.93–1.98 Å, 1 Bi at 2.37 Å, 2 Sr at 2.68–2.76 Å
O ×2 at 0.9299 0.5000 0.5028; neighbours 2 Mn at 1.90 Å, 2 Sr at 2.53–2.99 Å, 1 Bi at 2.54 Å
O ×2 at 0.4558 0.5000 0.4701; neighbours 2 Mn at 1.95 Å, 1 Bi at 2.30 Å, 2 Sr at 2.63–2.84 Å
Volume 114.8 Å³ per formula unit, formation energy −2.078 eV/atom

---

Crystal structures (±0.05 eV/atom)

Be5Fe
Space group F-43m (No. 216), 24 atoms in the conventional cell
Cell: a = 5.845 Å
Be ×16 at 0.1259 0.6259 0.1259
Be ×4 at 0.2500 0.7500 0.7500
Fe ×4 at 0.0000 0.0000 0.0000
Volume 49.9 Å³ per formula unit, formation energy -0.054 eV/atom

---

NaLiH8P2O10
Space group R-3c (No. 167), 396 atoms in the conventional cell
Cell: a = 10.338 Å, c = 41.270 Å
Na ×12 at 0.0000 0.0000 0.3688
Na ×6 at 0.6667 0.3333 0.5833
Li ×18 at 0.1742 0.8409 0.5833
P ×36 at 0.8598 0.6308 0.3467
H ×36 at 0.4440 0.8558 0.5948
H ×36 at 0.4732 0.0449 0.4343
H ×36 at 0.1982 0.4796 0.3633
H ×36 at 0.4569 0.0939 0.5444
O ×36 at 0.0955 0.3994 0.6211
O ×36 at 0.2179 0.0147 0.4858
O ×36 at 0.8625 0.0753 0.3357
O ×36 at 0.6401 0.4972 0.4246
O ×36 at 0.4384 0.5578 0.4498
Volume 212.2 Å³ per formula unit, formation energy -1.776 eV/atom

---

Pr
Space group R-3m (No. 166), 9 atoms in the conventional cell
Cell: a = 3.632 Å, c = 26.421 Å
Pr ×3 at 0.6667 0.3333 0.3333
Pr ×6 at 0.0000 0.0000 0.2222
Volume 33.5 Å³ per formula unit, formation energy 0.005 eV/atom
Same arrangement of atoms: Ag, In, Nd, Pm

---

NiCl2O2
Space group P2/m (No. 10), 5 atoms in the conventional cell
Cell: a = 5.443 Å, b = 3.180 Å, c = 6.598 Å, β = 112.34 °
Ni ×1 at 0.0000 0.5000 0.5000
Cl ×2 at 0.1133 0.0000 0.3244
O ×2 at 0.4746 0.5000 0.0814
Volume 105.6 Å³ per formula unit, formation energy -0.479 eV/atom

---

Na2Li2FeO4
Space group P2_1/c (No. 14), 36 atoms in the conventional cell
Cell: a = 6.501 Å, b = 7.971 Å, c = 10.217 Å, β = 129.47 °
Na ×4 at 0.7557 0.9766 0.4966
Na ×4 at 0.2290 0.7403 0.7561
Li ×4 at 0.7180 0.9221 0.1822
Li ×4 at 0.2549 0.8615 0.0147
Fe ×4 at 0.7541 0.8681 0.7827
O ×4 at 0.0130 0.9609 0.7894
O ×4 at 0.9585 0.7706 0.4562
O ×4 at 0.5354 0.9781 0.8020
O ×4 at 0.5321 0.7906 0.5677
Volume 102.2 Å³ per formula unit, formation energy -1.734 eV/atom

---

Pm3Sc
Space group P6_3/mmc (No. 194), 8 atoms in the conventional cell
Cell: a = 7.094 Å, c = 5.663 Å
Pm ×6 at 0.1703 0.3405 0.2500
Sc ×2 at 0.6667 0.3333 0.2500
Volume 123.4 Å³ per formula unit, formation energy 0.040 eV/atom
Same arrangement of atoms: Pm3Zr, LiLa3